# Crystal structure (computed, ±0.03 eV/atom)

Na2CuSbCl6
Space group Fm-3m (No. 225), 40 atoms in the conventional cell
Cell: a = 10.139 Å
Na ×8 at 0.2500 0.2500 0.2500
Cu ×4 at 0.0000 0.0000 0.0000; neighbours 6 Cl at 2.46 Å
Sb ×4 at 0.0000 0.0000 0.5000; neighbours 6 Cl at 2.61 Å
Cl ×24 at 0.7574 0.0000 0.0000; neighbours 1 Cu at 2.46 Å, 1 Sb at 2.61 Å
Volume 260.6 Å³ per formula unit, formation energy -1.210 eV/atom
Same arrangement of atoms: Na2NiHgF6, RbK2NdI6, KTl2MoF6